# Relaxed crystal structure (computed, machine-learned potential, ±0.7 kcal/mol per atom)

RbCNO
Space group Ima2 (No. 46), 16 atoms in the conventional cell
Cell: a = 7.306 Å, b = 6.184 Å, c = 6.226 Å
Rb ×4; neighbours 4 O at 3.01 Å, 4 N at 3.02 Å
C ×4; neighbours 1 N at 1.19 Å, 1 O at 1.22 Å
N ×4; neighbours 1 C at 1.19 Å, 4 Rb at 3.02 Å
O ×4; neighbours 1 C at 1.22 Å, 4 Rb at 3.01 Å
Volume 70.3 Å³ per formula unit, formation energy -101 kcal/mol